## Relaxed crystal structures (computed, from a machine-learned potential, ±0.05 eV/atom)

Li3CoMnO5
Space group C2/m (No. 12), 40 atoms in the conventional cell
Cell: a = 4.848 Å, b = 14.142 Å, c = 4.955 Å, β = 108.90 °
Li ×4 at 0.0000 0.8029 0.5000
Li ×4 at 0.5000 0.9100 0.5000
Li ×2 at 0.0000 0.0000 0.5000
Li ×2 at 0.5000 0.0000 0.0000
Mn ×4 at 0.0000 0.6952 0.0000
Co ×4 at 0.0000 0.9018 0.0000
O ×8 at 0.2560 0.7005 0.7795
O ×8 at 0.2551 0.8929 0.7732
O ×4 at 0.7800 0.0000 0.7727
Volume 80.4 Å³ per formula unit, formation energy -1.996 eV/atom

V6FeNi
Space group Pm-3 (No. 200), 8 atoms in the conventional cell
Cell: a = 4.668 Å
V ×6 at 0.5000 0.0000 0.2484
Fe ×1 at 0.0000 0.0000 0.0000
Ni ×1 at 0.5000 0.5000 0.5000
Volume 101.7 Å³ per formula unit, formation energy -0.126 eV/atom
Same arrangement of atoms: V6OsSi, V6GaGe, Nb6PtGe, Nb6RuRh

## Relaxed crystal structure (±0.7 kcal/mol per atom)

Na5LiMn2C2P2O14
Space group P2_1 (No. 4), 52 atoms in the conventional cell
Cell: a = 8.817 Å, b = 6.677 Å, c = 10.193 Å, β = 90.15 °
Na ×2 at 0.0817 0.7562 0.3757
Na ×2 at 0.0849 0.7396 0.8780
Na ×2 at 0.2573 0.9972 0.1216
Na ×2 at 0.2554 0.4985 0.1190
Na ×2 at 0.2548 0.0033 0.6259
Li ×2 at 0.2912 0.5435 0.6047
Mn ×2 at 0.3528 0.2581 0.3908
Mn ×2 at 0.3605 0.2473 0.8862
P ×2 at 0.4154 0.7595 0.3529
P ×2 at 0.4125 0.7445 0.8477
C ×2 at 0.0495 0.2394 0.3701
C ×2 at 0.0595 0.2444 0.8707
O ×2 at 0.0855 0.7500 0.1384
O ×2 at 0.0951 0.7220 0.6398
O ×2 at 0.1156 0.2378 0.4824
O ×2 at 0.1240 0.2459 0.9842
O ×2 at 0.1327 0.2602 0.2665
O ×2 at 0.1418 0.2384 0.7673
O ×2 at 0.3188 0.9424 0.3899
O ×2 at 0.3298 0.5763 0.4079
O ×2 at 0.3200 0.9303 0.8860
O ×2 at 0.3210 0.5616 0.8923
O ×2 at 0.4250 0.7426 0.2024
O ×2 at 0.4287 0.2473 0.0911
O ×2 at 0.4294 0.7394 0.6960
O ×2 at 0.4221 0.2744 0.5928
Volume 300.0 Å³ per formula unit, formation energy -1375 kcal/mol